# Lowest-energy products of mixtures of solids, 0 K (calculated, machine-learned potential)

EuCl2 + La: no products of lower energy found

2 CuCl2 + Pd -> 2 CuCl + PdCl2
Formation energies (eV): CuCl2 -2.263; Pd 0.000; CuCl -1.409; PdCl2 -1.869.
ΔE = 2×(-1.409) + 1×(-1.869) − 2×(-2.263) − 1×(0.000) ≈ -0.16 ± 0.14 eV

MoS2 + Bi2S3: no products of lower energy found

2 ZnO + Np -> 2 Zn + NpO2
Formation energies (eV): ZnO -3.65; Np 0.00; Zn 0.00; NpO2 -11.03.
ΔE = 2×(0.00) + 1×(-11.03) − 2×(-3.65) − 1×(0.00) = -3.73 ± 0.1 eV

* * *

# Crystal structures (±3 kJ/mol per atom)

Na2CuEuCl6
Space group Fm-3m (No. 225), 40 atoms in the conventional cell
Cell: a = 10.244 Å
Na ×8 at 0.7500 0.7500 0.7500
Eu ×4 at 0.0000 0.0000 0.5000; neighbours 6 Cl at 2.63 Å
Cu ×4 at 0.5000 0.5000 0.0000; neighbours 6 Cl at 2.49 Å
Cl ×24 at 0.5000 0.5000 0.7572; neighbours 1 Cu at 2.49 Å, 1 Eu at 2.63 Å
Volume 268.7 Å³ per formula unit, formation energy -1706 kJ/mol
Same arrangement of atoms: Na2CoHgF6

Fe11Ti5O24
Space group P1 (No. 1), 40 atoms in the conventional cell
Cell: a = 5.049 Å, b = 5.440 Å, c = 16.850 Å, α = 84.29 °, β = 81.42 °, γ = 62.41 °
Ti ×1 at 0.5578 0.9746 0.9120; neighbours 6 O at 1.86–2.10 Å
Ti ×1 at 0.3112 0.7155 0.6644; neighbours 6 O at 1.85–2.09 Å, 1 Fe at 2.83 Å
Ti ×1 at 0.3120 0.9005 0.4633; neighbours 6 O at 1.86–2.09 Å
Ti ×1 at 0.4416 0.8449 0.2847; neighbours 6 O at 1.84–2.15 Å
Ti ×1 at 0.1829 0.6003 0.0381; neighbours 6 O at 1.87–2.12 Å
Fe ×1 at 0.8224 0.3984 0.9631; neighbours 6 O at 1.99–2.18 Å
Fe ×1 at 0.5650 0.1476 0.7144; neighbours 6 O at 2.03–2.15 Å, 1 Ti at 2.83 Å
Fe ×1 at 0.1888 0.7734 0.8391; neighbours 6 O at 1.95–2.12 Å
Fe ×1 at 0.9306 0.3508 0.7853; neighbours 6 O at 1.95–2.15 Å
Fe ×1 at 0.0534 0.4700 0.4109; neighbours 6 O at 1.94–2.14 Å
Fe ×1 at 0.9389 0.5179 0.5878; neighbours 6 O at 1.93–2.16 Å
Fe ×1 at 0.0736 0.6497 0.2144; neighbours 6 O at 1.93–2.14 Å
Fe ×1 at 0.6722 0.1009 0.5383; neighbours 6 O at 1.94–2.18 Å
Fe ×1 at 0.8081 0.2314 0.1611; neighbours 6 O at 1.93–2.15 Å
Fe ×1 at 0.6975 0.2710 0.3402; neighbours 6 O at 1.99–2.19 Å
Fe ×1 at 0.4473 0.0302 0.0883; neighbours 6 O at 2.03–2.17 Å
O ×1 at 0.8178 0.1327 0.8842; neighbours 1 Ti at 1.86 Å, 3 Fe at 2.07–2.11 Å
O ×1 at 0.3623 0.0619 0.8188; neighbours 1 Ti at 1.88 Å, 3 Fe at 2.03–2.13 Å
O ×1 at 0.2627 0.2372 0.9811; neighbours 2 Ti at 1.86–2.12 Å, 2 Fe at 2.04–2.13 Å
O ×1 at 0.5097 0.5206 0.7628; neighbours 3 Fe at 1.96–2.14 Å, 1 Ti at 2.01 Å
O ×1 at 0.3682 0.7000 0.9408; neighbours 2 Ti at 1.92–2.10 Å, 2 Fe at 1.98–2.18 Å
O ×1 at 0.5730 0.8758 0.6369; neighbours 1 Ti at 1.88 Å, 3 Fe at 2.05–2.10 Å
O ×1 at 0.9082 0.6155 0.8589; neighbours 3 Fe at 1.95–2.12 Å, 1 Ti at 2.10 Å
O ×1 at 0.1268 0.8067 0.5628; neighbours 2 Ti at 1.94–1.98 Å, 2 Fe at 2.16–2.18 Å
O ×1 at 0.0095 0.9774 0.7316; neighbours 1 Ti at 1.85 Å, 3 Fe at 2.05–2.15 Å
O ×1 at 0.2615 0.2602 0.5127; neighbours 3 Fe at 1.94–2.09 Å, 1 Ti at 2.09 Å
O ×1 at 0.1248 0.4453 0.6861; neighbours 3 Fe at 1.94–2.15 Å, 1 Ti at 2.06 Å
O ×1 at 0.3287 0.6498 0.3928; neighbours 2 Ti at 1.86–2.15 Å, 2 Fe at 2.01–2.19 Å
O ×1 at 0.6619 0.3600 0.6109; neighbours 3 Fe at 1.93–2.12 Å, 1 Ti at 2.09 Å
O ×1 at 0.8689 0.5700 0.3121; neighbours 3 Fe at 1.93–2.16 Å, 1 Ti at 2.07 Å
O ×1 at 0.7183 0.7403 0.4853; neighbours 1 Ti at 1.90 Å, 3 Fe at 2.01–2.14 Å
O ×1 at 0.0445 0.0058 0.2607; neighbours 1 Ti at 1.87 Å, 3 Fe at 2.07–2.14 Å
O ×1 at 0.8873 0.1780 0.4417; neighbours 3 Fe at 1.94–2.11 Å, 1 Ti at 2.03 Å
O ×1 at 0.0737 0.4041 0.1374; neighbours 3 Fe at 1.94–2.17 Å, 1 Ti at 2.04 Å
O ×1 at 0.4073 0.0946 0.3618; neighbours 2 Ti at 1.90–2.03 Å, 2 Fe at 2.07–2.14 Å
O ×1 at 0.6107 0.3267 0.0652; neighbours 3 Fe at 1.93–2.11 Å, 1 Ti at 2.07 Å
O ×1 at 0.4897 0.4902 0.2380; neighbours 3 Fe at 1.95–2.11 Å, 1 Ti at 2.05 Å
O ×1 at 0.7912 0.7649 0.0101; neighbours 2 Ti at 1.87–2.09 Å, 2 Fe at 2.05–2.15 Å
O ×1 at 0.6314 0.9448 0.1947; neighbours 1 Ti at 1.84 Å, 3 Fe at 2.06–2.12 Å
O ×1 at 0.1585 0.8603 0.1073; neighbours 1 Ti at 1.87 Å, 3 Fe at 2.03–2.15 Å
Volume 405.3 Å³ per formula unit, formation energy -8631 kJ/mol